## Li3CrP2O9 polymorphs (calculated, from a machine-learned potential, ±10 kJ/mol)

1) P2_1, 161.4 Å³ per formula unit, energy above the lowest 9.4 kJ/mol
   Li: 4 to 5 O at 1.85–2.46 Å
   Cr: 6 O at 1.71–2.02 Å
   P: 4 O at 1.48–1.61 Å
   O: 0 to 1 P at 1.48–1.61 Å, 0 to 2 Cr at 1.71–2.02 Å, 0 to 3 Li at 1.85–2.46 Å

2) P1, 164.9 Å³ per formula unit, energy above the lowest 0.0 kJ/mol
   Li: 3 to 6 O at 1.81–2.40 Å
   Cr: 6 O at 1.70–2.00 Å
   P: 4 O at 1.49–1.63 Å
   O: 0 to 1 P at 1.49–1.63 Å, 1 to 2 Li at 1.81–2.40 Å, 0 to 2 Cr at 1.70–2.00 Å